## Crystal structures of Sm3Hf (computed, ±0.6 kcal/mol)

a) Pm-3m, 114.8 Å³ per formula unit, relative energy 0.3 kcal/mol; a = 4.861 Å
   Sm (0.000, 0.500, 0.000): 4 Hf at 3.44 Å, 14 Sm at 3.44–4.86 Å
   Hf (0.500, 0.500, 0.500): 12 Sm at 3.44 Å
b) I4/mmm, 114.8 Å³ per formula unit, relative energy 0.0 kcal/mol; a = 4.873 Å, c = 9.665 Å
   Sm (0.000, 0.500, 0.250): 14 Sm at 3.43–4.87 Å, 4 Hf at 3.43 Å
   Sm (0.000, 0.000, 0.500): 12 Sm at 3.43–4.87 Å, 4 Hf at 3.45 Å
   Hf (0.500, 0.500, 0.500): 12 Sm at 3.43 Å